# Relaxed crystal structure (calculated, machine-learned potential, ±0.7 kcal/mol per atom)

### Ca4Sn5S14
Space group Pbca (No. 61), 184 atoms in the conventional cell
Cell: a = 14.114 Å, b = 21.245 Å, c = 15.769 Å
Ca ×8; neighbours 7 S at 2.68–3.09 Å
Ca ×8; neighbours 8 S at 2.70–3.58 Å
Ca ×8; neighbours 7 S at 2.71–2.98 Å
Ca ×8; neighbours 7 S at 2.80–2.97 Å
Sn ×8; neighbours 6 S at 2.62–3.32 Å
Sn ×8; neighbours 4 S at 2.34–2.56 Å
Sn ×8; neighbours 5 S at 2.58–2.98 Å
Sn ×8; neighbours 5 S at 2.60–2.97 Å
Sn ×8; neighbours 4 S at 2.38–2.52 Å
S ×8; neighbours 3 Sn at 2.60–2.97 Å, 2 Ca at 2.81–3.08 Å
S ×8; neighbours 1 S at 2.10 Å, 3 Ca at 2.86–2.97 Å, 1 Sn at 3.19 Å
S ×8; neighbours 2 Sn at 2.42–2.65 Å, 1 Ca at 2.84 Å
S ×8; neighbours 1 S at 2.16 Å, 1 Sn at 2.52 Å, 2 Ca at 2.80 Å
S ×8; neighbours 1 S at 2.12 Å, 3 Ca at 2.68–2.80 Å
S ×8; neighbours 1 Sn at 2.35 Å, 3 Ca at 2.71–2.97 Å
S ×8; neighbours 3 Sn at 2.34–2.98 Å
S ×8; neighbours 3 Sn at 2.58–2.74 Å, 1 Ca at 2.91 Å
S ×8; neighbours 1 S at 2.12 Å, 1 Sn at 2.63 Å, 3 Ca at 2.94–3.58 Å
S ×8; neighbours 2 Sn at 2.39–3.32 Å, 2 Ca at 2.84–3.09 Å
S ×8; neighbours 2 Sn at 2.40–2.69 Å, 2 Ca at 2.89–3.27 Å
S ×8; neighbours 1 S at 2.16 Å, 2 Ca at 2.78–2.83 Å, 2 Sn at 2.87–3.29 Å
S ×8; neighbours 1 Sn at 2.38 Å, 3 Ca at 2.76–2.97 Å
S ×8; neighbours 1 S at 2.10 Å, 2 Sn at 2.56–2.87 Å, 2 Ca at 2.90–2.98 Å
Volume 591.0 Å³ per formula unit, formation energy -499 kcal/mol